Crystal structures (calculated, from a machine-learned potential, ±1.2 kcal/mol per atom)

Al2H18SO15
Space group P2_1/c (No. 14), 144 atoms in the conventional cell
Cell: a = 7.142 Å, b = 19.348 Å, c = 12.106 Å, β = 122.46 °
Al ×4 at 0.4107 0.8847 0.4569
Al ×4 at 0.5805 0.9773 0.7007
H ×4 at 0.2987 0.1669 0.7664
H ×4 at 0.9673 0.9296 0.1006
H ×4 at 0.5247 0.8392 0.7166
H ×4 at 0.8696 0.1308 0.2944
H ×4 at 0.0459 0.8133 0.3508
H ×4 at 0.2700 0.7687 0.3932
H ×4 at 0.8383 0.8885 0.8400
H ×4 at 0.9995 0.9393 0.8273
H ×4 at 0.4195 0.9595 0.8414
H ×4 at 0.5017 0.0393 0.8516
H ×4 at 0.5647 0.8148 0.8504
H ×4 at 0.9689 0.7126 0.5860
H ×4 at 0.8923 0.6987 0.6045
H ×4 at 0.6296 0.7777 0.5073
H ×4 at 0.7533 0.7610 0.3041
H ×4 at 0.8091 0.8387 0.5427
H ×4 at 0.1471 0.8728 0.5845
H ×4 at 0.8530 0.9394 0.0817
S ×4 at 0.3415 0.8572 0.9731
O ×4 at 0.4412 0.7995 0.9399
O ×4 at 0.1538 0.8328 0.9761
O ×4 at 0.2644 0.9111 0.8674
O ×4 at 0.5167 0.8882 0.0976
O ×4 at 0.0100 0.0037 0.3789
O ×4 at 0.3920 0.9461 0.3535
O ×4 at 0.4200 0.9123 0.5951
O ×4 at 0.0646 0.8510 0.6175
O ×4 at 0.2113 0.8160 0.3831
O ×4 at 0.8488 0.9347 0.8094
O ×4 at 0.4978 0.9921 0.8159
O ×4 at 0.6362 0.8198 0.8011
O ×4 at 0.6495 0.8275 0.5097
O ×4 at 0.8123 0.8073 0.3101
O ×4 at 0.0521 0.0554 0.6352
Volume 352.9 Å³ per formula unit, formation energy -1054 kcal/mol

AlH11SO10
Space group P2_1/c (No. 14), 92 atoms in the conventional cell
Cell: a = 8.069 Å, b = 12.481 Å, c = 10.337 Å, β = 127.79 °
Al ×4 at 0.4630 0.9879 0.1171
H ×4 at 0.4820 0.1650 0.0144
H ×4 at 0.3297 0.0988 0.2458
H ×4 at 0.5797 0.1166 0.3535
H ×4 at 0.3294 0.8040 0.1239
H ×4 at 0.4841 0.8468 0.3087
H ×4 at 0.0653 0.9613 0.8975
H ×4 at 0.1199 0.0858 0.9094
H ×4 at 0.8097 0.9315 0.3934
H ×4 at 0.8529 0.0235 0.3131
H ×4 at 0.1348 0.6984 0.9026
H ×4 at 0.1064 0.6792 0.0368
S ×4 at 0.8550 0.6885 0.1383
O ×4 at 0.5367 0.0928 0.0342
O ×4 at 0.4583 0.0767 0.2621
O ×4 at 0.4054 0.8674 0.1934
O ×4 at 0.1694 0.0169 0.9672
O ×4 at 0.7547 0.9663 0.2887
O ×4 at 0.9663 0.7915 0.1902
O ×4 at 0.9454 0.6185 0.0788
O ×4 at 0.8858 0.6354 0.2790
O ×4 at 0.6302 0.7036 0.0058
O ×4 at 0.2121 0.6938 0.0214
Volume 205.7 Å³ per formula unit, formation energy -787 kcal/mol

Al2H32S3O28
Space group P-1 (No. 2), 130 atoms in the conventional cell
Cell: a = 5.991 Å, b = 7.414 Å, c = 27.117 Å, α = 93.49 °, β = 90.90 °, γ = 98.25 °
Al: neighbours 6 O at 1.85–1.90 Å
H: neighbours 1 O at 0.97–1.01 Å
S: neighbours 4 O at 1.46–1.49 Å
O: neighbours 0 to 1 S at 1.46–1.49 Å, 0 to 2 H at 0.97–1.01 Å, 0 to 1 Al at 1.85–1.90 Å
Volume 594.8 Å³ per formula unit, formation energy -2112 kcal/mol

Al2H10S3O17
Space group P2_1/c (No. 14), 128 atoms in the conventional cell
Cell: a = 5.427 Å, b = 10.713 Å, c = 20.903 Å, β = 98.72 °
Al ×2 at 0.0000 0.5000 0.5000
Al ×2 at 0.0000 0.0000 0.5000
Al ×4 at 0.4011 0.7367 0.8139
H ×4 at 0.8537 0.1764 0.2918
H ×4 at 0.8919 0.3250 0.2882
H ×4 at 0.3684 0.3708 0.7624
H ×4 at 0.2789 0.4151 0.6910
H ×4 at 0.3044 0.0603 0.7032
H ×4 at 0.3158 0.9338 0.5955
H ×4 at 0.3271 0.5924 0.5844
H ×4 at 0.4332 0.1011 0.7738
H ×4 at 0.3245 0.6659 0.5199
H ×4 at 0.4077 0.8916 0.5301
S ×4 at 0.7903 0.0064 0.1327
S ×4 at 0.8506 0.5105 0.1397
S ×4 at 0.2753 0.2462 0.5477
O ×4 at 0.6682 0.5932 0.1611
O ×4 at 0.8197 0.2514 0.2647
O ×4 at 0.7578 0.1416 0.1436
O ×4 at 0.8922 0.0485 0.3341
O ×4 at 0.8203 0.3804 0.1597
O ×4 at 0.7905 0.9892 0.0625
O ×4 at 0.0601 0.1690 0.5219
O ×4 at 0.8214 0.5155 0.0684
O ×4 at 0.9735 0.4667 0.3298
O ×4 at 0.1903 0.3764 0.5499
O ×4 at 0.2177 0.6191 0.5452
O ×4 at 0.4203 0.0651 0.8508
O ×4 at 0.5255 0.7342 0.9908
O ×4 at 0.2997 0.9492 0.5493
O ×4 at 0.3979 0.3612 0.7175
O ×4 at 0.3567 0.2062 0.6151
O ×4 at 0.4326 0.1136 0.7273
Volume 300.3 Å³ per formula unit, formation energy -1250 kcal/mol

Al2H30Se3O28
Space group P2_1 (No. 4), 126 atoms in the conventional cell
Cell: a = 6.132 Å, b = 27.194 Å, c = 7.500 Å, β = 98.41 °
Al: neighbours 6 O at 1.85–1.92 Å
H: neighbours 1 O at 0.97–1.00 Å
Se: neighbours 4 O at 1.63–1.65 Å
O: neighbours 0 to 2 H at 0.97–1.00 Å, 0 to 1 Al at 1.85–1.92 Å, 0 to 1 Se at 1.63–1.65 Å
Volume 618.6 Å³ per formula unit, formation energy -1748 kcal/mol

AlH4Se2O8
Space group P2_1/c (No. 14), 30 atoms in the conventional cell
Cell: a = 7.359 Å, b = 6.105 Å, c = 9.046 Å, β = 127.66 °
Al ×2 at 0.5000 0.0000 0.0000
H ×4 at 0.1818 0.7768 0.3955
H ×4 at 0.8234 0.2079 0.2760
Se ×4 at 0.7606 0.6975 0.3582
O ×4 at 0.9797 0.1711 0.5231
O ×4 at 0.2766 0.7290 0.3595
O ×4 at 0.5689 0.6058 0.7209
O ×4 at 0.7279 0.8202 0.0260
Volume 160.9 Å³ per formula unit, formation energy -454 kcal/mol